Crystal structures (calculated, ±0.05 eV per atom)

### ZnH2Se2O8
Space group P2_1/c (No. 14), 26 atoms in the conventional cell
Cell: a = 5.018 Å, b = 8.666 Å, c = 8.175 Å, β = 119.37 °
Zn ×2 at 0.5000 0.0000 0.5000; neighbours 6 O at 2.07–2.11 Å
H ×4 at 0.0845 0.9934 0.8624; neighbours 1 O at 0.99 Å
Se ×4 at 0.8274 0.8149 0.2848; neighbours 4 O at 1.61–1.70 Å
O ×4 at 0.1980 0.0924 0.9062; neighbours 1 H at 0.99 Å, 1 Se at 1.70 Å
O ×4 at 0.8509 0.3566 0.0314; neighbours 1 Se at 1.62 Å, 1 Zn at 2.07 Å
O ×4 at 0.4673 0.3625 0.1966; neighbours 1 Se at 1.61 Å, 1 Zn at 2.07 Å
O ×4 at 0.1827 0.1343 0.2716; neighbours 1 Se at 1.63 Å, 1 Zn at 2.11 Å
Volume 154.9 Å³ per formula unit, formation energy -13.14 eV per formula unit

### Sr3Cr2O8
Space group P-1 (No. 2), 26 atoms in the conventional cell
Cell: a = 5.545 Å, b = 7.400 Å, c = 9.300 Å, α = 69.64 °, β = 89.80 °, γ = 89.58 °
Sr ×2 at 0.7988 0.7526 0.7463; neighbours 9 O at 2.57–3.14 Å
Sr ×2 at 0.7545 0.3377 0.5601; neighbours 10 O at 2.45–3.33 Å
Sr ×2 at 0.2496 0.8513 0.0368; neighbours 10 O at 2.40–3.24 Å
Cr ×2 at 0.2641 0.4413 0.8408; neighbours 4 O at 1.68–1.71 Å
Cr ×2 at 0.7364 0.9356 0.3466; neighbours 4 O at 1.68–1.72 Å
O ×2 at 0.7874 0.3830 0.0874; neighbours 1 Cr at 1.68 Å, 2 Sr at 2.40–2.75 Å
O ×2 at 0.2230 0.9024 0.5669; neighbours 1 Cr at 1.68 Å, 3 Sr at 2.45–3.14 Å
O ×2 at 0.9518 0.5200 0.2975; neighbours 1 Cr at 1.71 Å, 4 Sr at 2.55–3.24 Å
O ×2 at 0.5085 0.0282 0.7695; neighbours 1 Cr at 1.70 Å, 4 Sr at 2.64–2.80 Å
O ×2 at 0.4551 0.5531 0.2349; neighbours 1 Cr at 1.70 Å, 4 Sr at 2.59–3.33 Å
O ×2 at 0.0124 0.0505 0.7663; neighbours 1 Cr at 1.72 Å, 4 Sr at 2.57–2.77 Å
O ×2 at 0.7593 0.7797 0.0179; neighbours 1 Cr at 1.71 Å, 4 Sr at 2.60–2.89 Å
O ×2 at 0.2951 0.2877 0.5163; neighbours 1 Cr at 1.71 Å, 4 Sr at 2.62–3.06 Å
Volume 178.9 Å³ per formula unit, formation energy -34.59 eV per formula unit